## Lowest-energy products of mixtures of solids, 0 K (computed)

4 PbO2 + 4 IrO2 → O2 + 2 Pb2Ir2O7
Formation energies (kcal/mol): PbO2 -64.9; IrO2 -59.7; O2 0.0; Pb2Ir2O7 -252.1.
ΔE = 1×(0.0) + 2×(-252.1) − 4×(-64.9) − 4×(-59.7) ≈ -6 ± 11 kcal/mol

Sb2O3 + Pm2O3: no products of lower energy found

* * *

2 Zr3N4 + 5 Dy ⟶ 5 DyN + 3 Zr2N   -165 ± 40 kcal/mol
25 ScCl3 + 25 Dy ⟶ 11 Sc + 5 Dy5Cl11 + 2 Sc7Cl10   -399 ± 18 kcal/mol
PdS + PbS2 ⟶ PbS + PdS2   -4 ± 3 kcal/mol
Sc2Se3 + In: no products of lower energy found
DyBr3 + In: no products of lower energy found
NiBr2 + ZrBr4: no products of lower energy found